# Crystal structures (calculated, ±0.05 eV per atom)

### KC2N3
Space group Pnma (No. 62), 24 atoms in the conventional cell
Cell: a = 8.582 Å, b = 3.788 Å, c = 12.254 Å
K ×4 at 0.1244 0.2500 0.8724
C ×4 at 0.7542 0.7500 0.8644
C ×4 at 0.5118 0.2500 0.1330
N ×4 at 0.8819 0.7500 0.8982
N ×4 at 0.1378 0.2500 0.4032
N ×4 at 0.6206 0.7500 0.8134
Volume 99.6 Å³ per formula unit, formation energy -0.34 eV per formula unit

### Ca2NiLa5Mn7O24
Space group P1 (No. 1), 39 atoms in the conventional cell
Cell: a = 5.390 Å, b = 7.554 Å, c = 10.746 Å, α = 90.24 °, β = 90.02 °, γ = 90.02 °
Ca ×1 at 0.9992 0.7506 0.4911
Ca ×1 at 0.4871 0.7533 0.7354
La ×1 at 0.9995 0.2457 0.0179
La ×1 at 0.5010 0.7564 0.2448
La ×1 at 0.9953 0.2469 0.4959
La ×1 at 0.5026 0.2476 0.7563
La ×1 at 0.9958 0.7542 0.9945
Mn ×1 at 0.9996 0.4948 0.2530
Mn ×1 at 0.4970 0.5015 0.4958
Mn ×1 at 0.9990 0.5051 0.7466
Mn ×1 at 0.9998 0.0026 0.2506
Mn ×1 at 0.4969 0.9977 0.4966
Mn ×1 at 0.9998 0.9960 0.7477
Mn ×1 at 0.5003 0.4993 0.0015
Ni ×1 at 0.4994 0.0038 0.0015
O ×1 at 0.5467 0.7431 0.0046
O ×1 at 0.2276 0.9688 0.1230
O ×1 at 0.2327 0.5301 0.1145
O ×1 at 0.7513 0.4834 0.1260
O ×1 at 0.7628 0.0105 0.1311
O ×1 at 0.0500 0.2497 0.2561
O ×1 at 0.9548 0.7472 0.2502
O ×1 at 0.2577 0.9615 0.3756
O ×1 at 0.2605 0.5388 0.3717
O ×1 at 0.7758 0.4885 0.3890
O ×1 at 0.7694 0.0080 0.3891
O ×1 at 0.4465 0.2499 0.5097
O ×1 at 0.5593 0.7492 0.5058
O ×1 at 0.2253 0.5328 0.6146
O ×1 at 0.2293 0.9683 0.6139
O ×1 at 0.7307 0.4681 0.6339
O ×1 at 0.7303 0.0316 0.6315
O ×1 at 0.0540 0.2515 0.7409
O ×1 at 0.9244 0.7497 0.7537
O ×1 at 0.2574 0.9695 0.8585
O ×1 at 0.2689 0.5363 0.8609
O ×1 at 0.7757 0.4666 0.8834
O ×1 at 0.7799 0.0335 0.8782
O ×1 at 0.4430 0.2599 0.9852
Volume 437.5 Å³ per formula unit, formation energy -104.33 eV per formula unit

### Li2CoCr3O8
Space group P1 (No. 1), 28 atoms in the conventional cell
Cell: a = 5.055 Å, b = 5.671 Å, c = 10.174 Å, α = 74.87 °, β = 77.61 °, γ = 74.56 °
Li ×1 at 0.0026 0.2257 0.4933
Li ×1 at 0.9989 0.6206 0.2519
Li ×1 at 0.0031 0.0047 0.0114
Li ×1 at 0.9982 0.4051 0.7484
Cr ×1 at 0.4987 0.3239 0.1319
Cr ×1 at 0.5135 0.0559 0.6221
Cr ×1 at 0.4997 0.9250 0.3668
Cr ×1 at 0.4952 0.5615 0.6193
Cr ×1 at 0.5046 0.1856 0.8778
Cr ×1 at 0.4898 0.6935 0.8788
Co ×1 at 0.4953 0.4286 0.3717
Co ×1 at 0.5014 0.8200 0.1302
O ×1 at 0.2988 0.1483 0.0617
O ×1 at 0.2774 0.2690 0.3061
O ×1 at 0.2831 0.6594 0.0671
O ×1 at 0.2840 0.0359 0.8104
O ×1 at 0.2869 0.3777 0.5562
O ×1 at 0.2881 0.7581 0.3103
O ×1 at 0.2980 0.9033 0.5488
O ×1 at 0.2945 0.5099 0.8069
O ×1 at 0.7077 0.4898 0.1921
O ×1 at 0.7057 0.1014 0.4383
O ×1 at 0.7126 0.5902 0.4335
O ×1 at 0.7238 0.9811 0.1921
O ×1 at 0.7205 0.2269 0.6871
O ×1 at 0.7021 0.7296 0.6928
O ×1 at 0.7102 0.3522 0.9453
O ×1 at 0.7038 0.8667 0.9489
Volume 134.0 Å³ per formula unit, formation energy -27.91 eV per formula unit

### Rb2InSbI6
Space group Fm-3m (No. 225), 40 atoms in the conventional cell
Cell: a = 12.177 Å
Rb ×8 at 0.7500 0.2500 0.7500
In ×4 at 0.0000 0.5000 0.5000
Sb ×4 at 0.5000 0.5000 0.5000
I ×24 at 0.7451 0.0000 0.0000
Volume 451.4 Å³ per formula unit, formation energy -8.79 eV per formula unit
Same arrangement of atoms: Rb2InGaBr6, Sr2InUO6, Ba2YbReO6, Rb2ScAuBr6

### Li4Mn3Sn2V3O16
Space group P1 (No. 1), 28 atoms in the conventional cell
Cell: a = 5.786 Å, b = 5.889 Å, c = 9.660 Å, α = 88.53 °, β = 89.69 °, γ = 61.05 °
Li ×1 at 0.3513 0.3112 0.1021
Li ×1 at 0.9814 0.0018 0.0094
Li ×1 at 0.9934 0.0174 0.5089
Li ×1 at 0.6739 0.6699 0.6009
Mn ×1 at 0.1638 0.6656 0.7882
Mn ×1 at 0.8294 0.8364 0.2890
Mn ×1 at 0.3433 0.8228 0.2868
V ×1 at 0.6484 0.1728 0.7815
V ×1 at 0.1658 0.1707 0.7882
V ×1 at 0.8461 0.3382 0.2825
Sn ×1 at 0.3309 0.3477 0.5095
Sn ×1 at 0.6575 0.6577 0.0079
O ×1 at 0.6697 0.1954 0.3967
O ×1 at 0.4792 0.0368 0.6607
O ×1 at 0.3485 0.3368 0.8921
O ×1 at 0.9857 0.9950 0.6947
O ×1 at 0.0059 0.9956 0.1954
O ×1 at 0.1526 0.1849 0.4039
O ×1 at 0.5151 0.4609 0.6549
O ×1 at 0.0391 0.4884 0.6657
O ×1 at 0.8397 0.3225 0.8959
O ×1 at 0.1518 0.6965 0.4058
O ×1 at 0.9771 0.4786 0.1593
O ×1 at 0.5296 0.4915 0.1545
O ×1 at 0.6711 0.6650 0.3889
O ×1 at 0.8127 0.8512 0.9075
O ×1 at 0.5273 0.9477 0.1623
O ×1 at 0.3101 0.8411 0.8989
Volume 287.9 Å³ per formula unit, formation energy -63.28 eV per formula unit

### Mg3EuGe3
Space group Cmcm (No. 63), 28 atoms in the conventional cell
Cell: a = 4.485 Å, b = 30.760 Å, c = 4.528 Å
Eu ×4 at 0.0000 0.9437 0.2500
Mg ×4 at 0.5000 0.6470 0.2500
Mg ×4 at 0.5000 0.8536 0.2500
Mg ×4 at 0.0000 0.7499 0.7500
Ge ×4 at 0.0000 0.5174 0.2500
Ge ×4 at 0.0000 0.5974 0.2500
Ge ×4 at 0.0000 0.8016 0.2500
Volume 156.1 Å³ per formula unit, formation energy -3.13 eV per formula unit

# Crystal structure (±0.03 eV per atom)

### W3Se4S2
Space group P3m1 (No. 156), 9 atoms in the conventional cell
Cell: a = 3.232 Å, c = 28.333 Å
W ×1 at 0.0000 0.0000 0.1215; neighbours 6 S at 2.42 Å
W ×1 at 0.0000 0.0000 0.5750; neighbours 6 Se at 2.52 Å
W ×1 at 0.3333 0.6667 0.3445; neighbours 6 Se at 2.52 Å
Se ×1 at 0.0000 0.0000 0.4041; neighbours 3 W at 2.52 Å
Se ×1 at 0.3333 0.6667 0.5153; neighbours 3 W at 2.52 Å
Se ×1 at 0.3333 0.6667 0.6345; neighbours 3 W at 2.52 Å
Se ×1 at 0.0000 0.0000 0.2850; neighbours 3 W at 2.52 Å
S ×1 at 0.3333 0.6667 0.0671; neighbours 3 W at 2.42 Å
S ×1 at 0.3333 0.6667 0.1760; neighbours 3 W at 2.42 Å
Volume 256.4 Å³ per formula unit, formation energy -6.17 eV per formula unit